# Relaxed crystal structures (computed, ±0.03 eV/atom)

### Ba2SnSe3F2
Space group Pnma (No. 62), 32 atoms in the conventional cell
Cell: a = 6.349 Å, b = 19.673 Å, c = 6.403 Å
Ba ×8 at 0.7454 0.5728 0.4948; neighbours 4 F at 2.66–2.68 Å, 6 Se at 3.37–4.09 Å
Sn ×4 at 0.6439 0.2500 0.5898; neighbours 4 Se at 2.47–2.58 Å
Se ×8 at 0.2410 0.8651 0.5147; neighbours 1 Sn at 2.47 Å, 5 Ba at 3.37–4.09 Å
Se ×4 at 0.2441 0.2500 0.5204; neighbours 2 Sn at 2.58 Å, 2 Ba at 3.49 Å
F ×8 at 0.9987 0.0013 0.2542; neighbours 4 Ba at 2.66–2.68 Å
Volume 200.0 Å³ per formula unit, formation energy -2.411 eV/atom

### KVO2
Space group C2/m (No. 12), 8 atoms in the conventional cell
Cell: a = 5.354 Å, b = 3.003 Å, c = 6.115 Å, β = 91.75 °
K ×2 at 0.5000 0.5000 0.0000; neighbours 6 O at 2.63–2.67 Å
V ×2 at 0.0000 0.0000 0.5000; neighbours 6 O at 2.03–2.10 Å
O ×4 at 0.8322 0.5000 0.3264; neighbours 3 V at 2.03–2.10 Å, 3 K at 2.63–2.67 Å
Volume 49.1 Å³ per formula unit, formation energy -2.191 eV/atom


# Crystal structures of SnSe2O6 (±7 meV/atom)

1) P2_1/c, 130.1 Å³ per formula unit, relative energy 0 meV/atom
   Sn: 6 O at 2.03–2.05 Å
   Se: 3 O at 1.69–1.71 Å
   O: 1 Se at 1.69 Å, 1 Sn at 2.05 Å
   O: 1 Se at 1.70 Å, 1 Sn at 2.03 Å
   O: 1 Se at 1.71 Å, 1 Sn at 2.03 Å

2) Pa-3, 134.2 Å³ per formula unit, relative energy 2 meV/atom
   Sn: 6 O at 2.03 Å
   Se: 3 O at 1.70 Å
   O: 1 Se at 1.70 Å, 1 Sn at 2.03 Å


# Relaxed crystal structure (±3 kJ/mol per atom)

Sn2SeS
Space group Pmc2_1 (No. 26), 8 atoms in the conventional cell
Cell: a = 4.020 Å, b = 4.445 Å, c = 11.268 Å
Sn ×2; neighbours 4 S at 2.66–3.42 Å, 2 Se at 2.76–3.31 Å
Sn ×2; neighbours 1 S at 2.61 Å, 4 Se at 2.75–3.29 Å
Se ×2; neighbours 6 Sn at 2.75–3.31 Å
S ×2; neighbours 5 Sn at 2.61–3.42 Å
Volume 100.7 Å³ per formula unit, formation energy -195 kJ/mol